Crystal structures (calculated, machine-learned potential, ±0.03 eV/atom)

ZnW2O4
Space group Cmcm (No. 63), 28 atoms in the conventional cell
Cell: a = 2.701 Å, b = 10.869 Å, c = 9.417 Å
Zn ×4 at 0.0000 0.3674 0.2500; neighbours 6 O at 1.98–2.14 Å
W ×8 at 0.5000 0.3697 0.5980; neighbours 6 O at 2.01–2.16 Å, 3 W at 2.70–2.86 Å
O ×8 at 0.0000 0.2185 0.8950; neighbours 3 W at 2.13 Å, 2 Zn at 2.14 Å
O ×4 at 0.5000 0.4989 0.7500; neighbours 2 Zn at 1.98 Å, 2 W at 2.01 Å
O ×4 at 0.5000 0.0000 0.5000; neighbours 4 W at 2.16 Å
Volume 69.1 Å³ per formula unit, formation energy -1.508 eV/atom

---

CaCO3
Space group Pnma (No. 62), 20 atoms in the conventional cell
Cell: a = 5.672 Å, b = 4.937 Å, c = 7.923 Å
Ca ×4 at 0.7598 0.7500 0.4153; neighbours 9 O at 2.40–2.63 Å
C ×4 at 0.9126 0.7500 0.7620; neighbours 3 O at 1.28 Å
O ×8 at 0.4104 0.9746 0.8199; neighbours 1 C at 1.29 Å, 3 Ca at 2.43–2.52 Å
O ×4 at 0.5979 0.2500 0.4229; neighbours 1 C at 1.28 Å, 3 Ca at 2.40–2.63 Å
Volume 55.5 Å³ per formula unit, formation energy -2.529 eV/atom

---

Sm4Cl6O
Space group P6_3mc (No. 186), 22 atoms in the conventional cell
Cell: a = 9.386 Å, c = 7.129 Å
Sm ×6 at 0.1956 0.3912 0.9998; neighbours 1 O at 2.36 Å, 7 Cl at 2.94–3.25 Å
Sm ×2 at 0.3333 0.6667 0.4336; neighbours 1 O at 2.35 Å, 9 Cl at 2.96–3.59 Å
Cl ×6 at 0.9358 0.4679 0.2132; neighbours 6 Sm at 2.96–3.59 Å
Cl ×6 at 0.1415 0.2830 0.3932; neighbours 4 Sm at 2.94–3.13 Å
O ×2 at 0.6667 0.3333 0.6038; neighbours 4 Sm at 2.35 Å
Volume 271.9 Å³ per formula unit, formation energy -2.857 eV/atom

* * *

Crystal structure (±0.05 eV per atom)

Be2Zr
Space group P6/mmm (No. 191), 3 atoms in the conventional cell
Cell: a = 3.800 Å, c = 3.233 Å
Zr ×1 at 0.0000 0.0000 0.0000
Be ×2 at 0.3333 0.6667 0.5000
Volume 40.4 Å³ per formula unit, formation energy -0.58 eV per formula unit
Same arrangement of atoms: BaAu2, ThZn2, LaCu2